# Relaxed crystal structures (computed, ±3 kJ/mol per atom)

Ba2InBiO6
Space group Pn-3 (No. 201), 40 atoms in the conventional cell, origin choice 2
Cell: a = 8.395 Å
Ba ×2 at 0.2500 0.2500 0.2500; neighbours 12 O at 2.97 Å
Ba ×6 at 0.7500 0.7500 0.2500; neighbours 12 O at 2.85–3.09 Å
In ×4 at 0.0000 0.0000 0.0000; neighbours 6 O at 2.13 Å
Bi ×4 at 0.5000 0.5000 0.5000; neighbours 6 O at 2.07 Å
O ×24 at 0.9903 0.0101 0.2538; neighbours 1 Bi at 2.07 Å, 1 In at 2.13 Å, 4 Ba at 2.85–3.09 Å
Volume 147.9 Å³ per formula unit, formation energy -2116 kJ/mol
Same arrangement of atoms: Ba2EuBiO6, Ba2NdNbO6, Ba2NdBiO6, Ba2GdBiO6

---

Ba2BiIrO6
Space group Fm-3m (No. 225), 40 atoms in the conventional cell
Cell: a = 8.449 Å
Ba ×8 at 0.2500 0.2500 0.7500; neighbours 12 O at 2.99 Å
Bi ×4 at 0.5000 0.0000 0.5000; neighbours 6 O at 2.26 Å
Ir ×4 at 0.0000 0.5000 0.0000; neighbours 6 O at 1.97 Å
O ×24 at 0.0000 0.5000 0.2326; neighbours 1 Ir at 1.97 Å, 1 Bi at 2.26 Å, 4 Ba at 2.99 Å
Volume 150.8 Å³ per formula unit, formation energy -1810 kJ/mol
Same arrangement of atoms: RbK2AsF6, K2NaNdCl6, Rb2LiNdCl6, Rb2NaMoF6

---

Ba3BiIrRuO9
Space group Cc (No. 9), 60 atoms in the conventional cell
Cell: a = 5.920 Å, b = 10.218 Å, c = 14.693 Å, β = 91.71 °
Ba ×4 at 0.0067 0.3322 0.5942; neighbours 12 O at 2.75–3.36 Å
Ba ×4 at 0.9918 0.3347 0.9032; neighbours 12 O at 2.74–3.39 Å
Ba ×4 at 0.0034 0.9946 0.7483; neighbours 12 O at 2.71–3.42 Å
Bi ×4 at 0.4974 0.4988 0.4967; neighbours 6 O at 2.21–2.34 Å
Ir ×4 at 0.9860 0.3342 0.3340; neighbours 6 O at 1.98–2.04 Å, 1 Ru at 2.50 Å
Ru ×4 at 0.0155 0.3350 0.1648; neighbours 6 O at 1.91–2.03 Å, 1 Ir at 2.50 Å
O ×4 at 0.8047 0.5901 0.5782; neighbours 1 Ru at 1.91 Å, 1 Bi at 2.34 Å, 4 Ba at 2.90–3.26 Å
O ×4 at 0.1940 0.5924 0.9289; neighbours 1 Ir at 1.98 Å, 1 Bi at 2.23 Å, 4 Ba at 2.81–3.42 Å
O ×4 at 0.2657 0.5906 0.6025; neighbours 1 Ru at 1.92 Å, 1 Bi at 2.30 Å, 4 Ba at 2.71–3.39 Å
O ×4 at 0.7269 0.5912 0.8987; neighbours 1 Ir at 1.98 Å, 1 Bi at 2.21 Å, 4 Ba at 2.73–3.36 Å
O ×4 at 0.0361 0.8231 0.5950; neighbours 1 Ru at 1.92 Å, 1 Bi at 2.31 Å, 4 Ba at 2.79–3.25 Å
O ×4 at 0.9636 0.8273 0.9081; neighbours 1 Ir at 1.98 Å, 1 Bi at 2.21 Å, 4 Ba at 2.79–3.19 Å
O ×4 at 0.0034 0.5079 0.7494; neighbours 1 Ru at 2.03 Å, 1 Ir at 2.04 Å, 4 Ba at 2.87–2.96 Å
O ×4 at 0.2366 0.7404 0.7591; neighbours 1 Ir at 2.02 Å, 1 Ru at 2.03 Å, 4 Ba at 2.74–3.09 Å
O ×4 at 0.7680 0.7416 0.7388; neighbours 1 Ru at 2.01 Å, 1 Ir at 2.03 Å, 4 Ba at 2.75–3.11 Å
Volume 222.1 Å³ per formula unit, formation energy -2786 kJ/mol

---

KBa2Bi2O9
Space group P1 (No. 1), 14 atoms in the conventional cell
Cell: a = 5.872 Å, b = 5.900 Å, c = 7.802 Å, α = 89.70 °, β = 88.81 °, γ = 60.80 °
K ×1 at 0.9966 0.9974 0.9556; neighbours 10 O at 2.74–3.29 Å
Ba ×1 at 0.6880 0.6639 0.3686; neighbours 11 O at 2.75–3.25 Å
Ba ×1 at 0.3506 0.3257 0.6358; neighbours 10 O at 2.67–3.35 Å
Bi ×1 at 0.3339 0.3168 0.1354; neighbours 6 O at 2.04–2.12 Å
Bi ×1 at 0.6762 0.6491 0.8483; neighbours 6 O at 1.98–2.16 Å
O ×1 at 0.4733 0.9436 0.0408; neighbours 2 Bi at 2.07–2.15 Å, 2 K at 2.75–3.29 Å, 1 Ba at 2.99 Å
O ×1 at 0.8646 0.3460 0.6925; neighbours 1 Bi at 1.98 Å, 1 K at 2.74 Å, 3 Ba at 2.82–3.12 Å
O ×1 at 0.2323 0.5936 0.3350; neighbours 1 Bi at 2.12 Å, 3 Ba at 2.73–3.02 Å
O ×1 at 0.3892 0.8530 0.6695; neighbours 1 Bi at 2.08 Å, 3 Ba at 2.70–3.24 Å, 1 K at 2.99 Å
O ×1 at 0.6475 0.2246 0.2962; neighbours 1 Bi at 2.09 Å, 3 Ba at 2.78–3.25 Å, 1 K at 3.19 Å
O ×1 at 0.9553 0.5091 0.0434; neighbours 2 Bi at 2.08–2.11 Å, 1 Ba at 2.86 Å, 2 K at 2.99–3.08 Å
O ×1 at 0.1697 0.2249 0.3458; neighbours 1 Bi at 2.09 Å, 3 Ba at 2.71–3.23 Å
O ×1 at 0.4432 0.4810 0.9426; neighbours 2 Bi at 2.04–2.16 Å, 1 Ba at 2.73 Å, 2 K at 2.89–3.11 Å
O ×1 at 0.7794 0.8713 0.6904; neighbours 1 Bi at 2.08 Å, 3 Ba at 2.67–3.35 Å, 1 K at 2.74 Å
Volume 235.9 Å³ per formula unit, formation energy -1807 kJ/mol

---

KBa2Bi3O9
Space group P-3m1 (No. 164), 15 atoms in the conventional cell
Cell: a = 6.044 Å, c = 7.409 Å
K ×1 at 0.0000 0.0000 0.5000; neighbours 12 O at 3.02–3.10 Å
Ba ×2 at 0.6667 0.3333 0.8319; neighbours 12 O at 2.96–3.02 Å
Bi ×1 at 0.0000 0.0000 0.0000; neighbours 6 O at 2.13 Å
Bi ×2 at 0.6667 0.3333 0.3362; neighbours 6 O at 2.13–2.16 Å
O ×6 at 0.8298 0.1702 0.1578; neighbours 2 Bi at 2.13–2.16 Å, 3 Ba at 2.96–3.02 Å, 1 K at 3.10 Å
O ×3 at 0.5000 0.5000 0.5000; neighbours 2 Bi at 2.13 Å, 2 Ba at 3.02 Å, 2 K at 3.02 Å
Volume 234.4 Å³ per formula unit, formation energy -2554 kJ/mol
Same arrangement of atoms: SrGd2Fe3O9, Sr2LaFe3O9, Ba2LaFe3O9, RbLa2Ti3O9

---

KBa2Bi2O7
Space group I4mm (No. 107), 24 atoms in the conventional cell
Cell: a = 4.261 Å, c = 21.914 Å
K ×2 at 0.5000 0.5000 0.1866; neighbours 9 O at 2.66–3.02 Å
Ba ×2 at 0.5000 0.5000 0.0047; neighbours 12 O at 2.85–3.08 Å
Ba ×2 at 0.0000 0.0000 0.3107; neighbours 9 O at 2.49–3.01 Å
Bi ×2 at 0.5000 0.5000 0.4025; neighbours 6 O at 2.07–2.13 Å
Bi ×2 at 0.0000 0.0000 0.1038; neighbours 6 O at 2.04–2.31 Å
O ×2 at 0.5000 0.5000 0.3081; neighbours 1 Bi at 2.07 Å, 1 K at 2.66 Å, 4 Ba at 3.01 Å
O ×2 at 0.0000 0.0000 0.1969; neighbours 1 Bi at 2.04 Å, 1 Ba at 2.49 Å, 4 K at 3.02 Å
O ×4 at 0.0000 0.5000 0.4031; neighbours 2 Bi at 2.13 Å, 4 Ba at 2.94–3.08 Å
O ×4 at 0.5000 0.0000 0.0914; neighbours 2 Bi at 2.15 Å, 2 Ba at 2.85 Å, 2 K at 2.98 Å
O ×2 at 0.5000 0.5000 0.4982; neighbours 2 Bi at 2.10–2.31 Å, 4 Ba at 3.02 Å
Volume 198.9 Å³ per formula unit, formation energy -2218 kJ/mol
Same arrangement of atoms: SrLa2Fe2O7, SrLa2Mn2O7, SrNd2Fe2O7